Solid-state reactions, energies at 0 K (computed, machine-learned potential)

3 BeCl2 + Nd2Se3 -> 3 BeSe + 2 NdCl3   −119 ± 40 kJ/mol
K2S + CaI2 -> 2 KI + CaS   −232 ± 13 kJ/mol
2 CsCl + BeI2 -> 2 CsI + BeCl2   −99 ± 5 kJ/mol

* * *

2 GaI3 + Sc2S3 = Ga2S3 + 2 ScI3   97 ± 30 kJ/mol
SrF2 + ZnI2 = SrI2 + ZnF2   109 ± 4 kJ/mol
3 KBr + LuF3 = 3 KF + LuBr3   372 ± 7 kJ/mol
2 Ag3N + 3 MgI2 = 6 AgI + Mg3N2   -346 ± 60 kJ/mol

* * *

4 GaCl3 + 3 HfI4 ⟶ 4 GaI3 + 3 HfCl4   -79 ± 5 kcal/mol
3 BeS + 2 GaCl3 ⟶ 3 BeCl2 + Ga2S3   -25 ± 7 kcal/mol

* * *

3 Na2S + Ga2O3 → 3 Na2O + Ga2S3
Formation energies (kcal/mol): Na2S -88.8; Ga2O3 -262.6; Na2O -98.9; Ga2S3 -100.0.
ΔE = 3×(-98.9) + 1×(-100.0) − 3×(-88.8) − 1×(-262.6) ≈ 132 ± 7 kcal/mol

3 ZnSe + 2 AlI3 → 3 ZnI2 + Al2Se3
Formation energies (kcal/mol): ZnSe -43; AlI3 -72; ZnI2 -52; Al2Se3 -122.
ΔE = 3×(-52) + 1×(-122) − 3×(-43) − 2×(-72) = -5 ± 10 kcal/mol

3 Cs2Se + La2Te3 → 3 Cs2Te + La2Se3
Formation energies (kcal/mol): Cs2Se -89.37; La2Te3 -210.85; Cs2Te -84.74; La2Se3 -265.54.
ΔE = 3×(-84.74) + 1×(-265.54) − 3×(-89.37) − 1×(-210.85) ≈ -41 ± 10 kcal/mol

3 Na2O + 2 LaN → 2 Na3N + La2O3
Formation energies (kcal/mol): Na2O -98.9; LaN -65.1; Na3N 18.9; La2O3 -428.3.
ΔE = 2×(18.9) + 1×(-428.3) − 3×(-98.9) − 2×(-65.1) ≈ 36 ± 10 kcal/mol